Relaxed crystal structures (calculated, ±0.05 eV per atom)

Rh18Zn10B8Ge
Space group P4/mbm (No. 127), 74 atoms in the conventional cell
Cell: a = 17.661 Å, c = 2.854 Å
Zn ×4 at 0.5504 0.0504 0.0000; neighbours 4 Zn at 2.52–2.98 Å, 2 B at 2.56 Å, 8 Rh at 2.61–2.79 Å
Zn ×8 at 0.0324 0.1921 0.0000; neighbours 10 Rh at 2.68–2.91 Å, 2 Zn at 2.85 Å
Zn ×4 at 0.2096 0.7096 0.0000; neighbours 8 Rh at 2.66–2.71 Å, 3 Zn at 2.85–3.02 Å
Zn ×4 at 0.6696 0.1696 0.0000; neighbours 8 Rh at 2.56 Å, 4 Zn at 2.85–3.02 Å
Ge ×2 at 0.0000 0.0000 0.0000; neighbours 8 Rh at 2.52 Å, 2 Ge at 2.85 Å
B ×8 at 0.3351 0.0383 0.0000; neighbours 6 Rh at 2.10–2.19 Å, 1 Zn at 2.56 Å
B ×8 at 0.1685 0.1238 0.0000; neighbours 6 Rh at 2.10–2.20 Å
Rh ×8 at 0.2559 0.0872 0.5000; neighbours 4 B at 2.18–2.20 Å, 4 Zn at 2.66–2.79 Å, 6 Rh at 2.70–2.87 Å
Rh ×8 at 0.0488 0.3261 0.5000; neighbours 2 B at 2.10 Å, 6 Zn at 2.57–2.78 Å, 6 Rh at 2.70–3.12 Å
Rh ×8 at 0.1597 0.2103 0.5000; neighbours 2 B at 2.10 Å, 6 Zn at 2.56–2.71 Å, 6 Rh at 2.76–3.25 Å
Rh ×8 at 0.0984 0.0646 0.5000; neighbours 2 B at 2.16 Å, 2 Ge at 2.52 Å, 4 Zn at 2.78–2.91 Å, 6 Rh at 2.79–2.94 Å
Rh ×4 at 0.0817 0.5817 0.5000; neighbours 4 B at 2.19 Å, 4 Zn at 2.79 Å, 6 Rh at 2.82–2.87 Å
Volume 445.1 Å³ per formula unit, formation energy −17.36 eV per formula unit
Same arrangement of atoms: CrRh18Zn10B8, Rh18CuZn10B8, CoRh18Zn10B8, Rh18Zn10AlB8

---

B5H11
Space group P2_1/c (No. 14), 64 atoms in the conventional cell
Cell: a = 6.719 Å, b = 8.286 Å, c = 11.583 Å, β = 121.61 °
B ×4 at 0.0013 0.2804 0.3819; neighbours 4 H at 1.19–1.42 Å, 2 B at 1.82–1.86 Å
B ×4 at 0.8217 0.3354 0.2040; neighbours 3 H at 1.18–1.32 Å, 3 B at 1.74–1.82 Å
B ×4 at 0.7920 0.4527 0.3188; neighbours 2 H at 1.19–1.25 Å, 4 B at 1.72–1.88 Å
B ×4 at 0.5420 0.3919 0.1720; neighbours 3 H at 1.18–1.35 Å, 3 B at 1.72–1.78 Å
B ×4 at 0.5180 0.3934 0.3137; neighbours 3 H at 1.19–1.37 Å, 2 B at 1.73–1.88 Å
H ×4 at 0.8748 0.3731 0.4260; neighbours 2 B at 1.25–1.42 Å
H ×4 at 0.9242 0.2040 0.2593; neighbours 2 B at 1.27–1.38 Å
H ×4 at 0.6162 0.2667 0.1290; neighbours 2 B at 1.32–1.35 Å
H ×4 at 0.4056 0.3076 0.1952; neighbours 2 B at 1.29–1.37 Å
H ×4 at 0.9662 0.1647 0.4307; neighbours 1 B at 1.20 Å
H ×4 at 0.8023 0.8215 0.0735; neighbours 1 B at 1.19 Å
H ×4 at 0.3842 0.0046 0.8023; neighbours 1 B at 1.19 Å
H ×4 at 0.5616 0.2136 0.8919; neighbours 1 B at 1.19 Å
H ×4 at 0.4377 0.0162 0.5821; neighbours 1 B at 1.18 Å
H ×4 at 0.8588 0.9120 0.8361; neighbours 1 B at 1.19 Å
H ×4 at 0.8865 0.1128 0.6343; neighbours 1 B at 1.18 Å
Volume 137.3 Å³ per formula unit, formation energy −0.28 eV per formula unit

---

B5H7
Space group P2/c (No. 13), 96 atoms in the conventional cell
Cell: a = 12.277 Å, b = 5.518 Å, c = 14.157 Å, β = 125.17 °
B ×4 at 0.8356 0.0001 0.2017; neighbours 2 H at 1.18–1.31 Å, 4 B at 1.74–1.97 Å
B ×4 at 0.6644 0.4963 0.3669; neighbours 2 H at 1.18–1.31 Å, 4 B at 1.74–1.97 Å
B ×4 at 0.1014 0.0013 0.3990; neighbours 2 H at 1.18–1.31 Å, 4 B at 1.75–1.97 Å
B ×4 at 0.3977 0.4966 0.2964; neighbours 2 H at 1.18–1.31 Å, 4 B at 1.75–1.97 Å
B ×4 at 0.9521 0.1760 0.3260; neighbours 1 H at 1.18 Å, 5 B at 1.72–1.78 Å
B ×4 at 0.5468 0.3213 0.3735; neighbours 1 H at 1.18 Å, 5 B at 1.72–1.78 Å
B ×4 at 0.0835 0.2435 0.3117; neighbours 1 H at 1.19 Å, 5 B at 1.74–1.78 Å
B ×4 at 0.4163 0.2537 0.2279; neighbours 1 H at 1.19 Å, 5 B at 1.74–1.78 Å
B ×4 at 0.9432 0.8683 0.3407; neighbours 3 H at 1.18–1.33 Å, 3 B at 1.72–1.78 Å
B ×4 at 0.5559 0.6290 0.3973; neighbours 3 H at 1.18–1.33 Å, 3 B at 1.72–1.78 Å
H ×4 at 0.7190 0.9920 0.1548; neighbours 1 B at 1.18 Å
H ×4 at 0.7809 0.5029 0.4370; neighbours 1 B at 1.18 Å
H ×4 at 0.9229 0.3133 0.3721; neighbours 1 B at 1.18 Å
H ×4 at 0.5750 0.1839 0.4485; neighbours 1 B at 1.18 Å
H ×4 at 0.9104 0.7594 0.3921; neighbours 1 B at 1.18 Å
H ×4 at 0.5874 0.7379 0.4811; neighbours 1 B at 1.18 Å
H ×4 at 0.1835 0.9949 0.4998; neighbours 1 B at 1.18 Å
H ×4 at 0.3151 0.5031 0.3146; neighbours 1 B at 1.18 Å
H ×4 at 0.1532 0.4120 0.3632; neighbours 1 B at 1.19 Å
H ×4 at 0.3462 0.0856 0.2092; neighbours 1 B at 1.19 Å
H ×4 at 0.8778 0.7767 0.2341; neighbours 2 B at 1.31–1.33 Å
H ×4 at 0.6231 0.7203 0.3577; neighbours 2 B at 1.31–1.33 Å
H ×4 at 0.0592 0.7770 0.3694; neighbours 2 B at 1.31–1.33 Å
H ×4 at 0.4406 0.7205 0.3091; neighbours 2 B at 1.31–1.33 Å
Volume 98.0 Å³ per formula unit, formation energy −0.83 eV per formula unit

---

B2H5
Space group P2_1/c (No. 14), 56 atoms in the conventional cell
Cell: a = 5.681 Å, b = 9.908 Å, c = 8.833 Å, β = 112.03 °
B ×4 at 0.4016 0.4152 0.2257; neighbours 3 H at 1.18–1.26 Å, 3 B at 1.72–1.84 Å
B ×4 at 0.5664 0.2958 0.3906; neighbours 4 H at 1.19–1.41 Å, 2 B at 1.84 Å
B ×4 at 0.2491 0.2673 0.2339; neighbours 3 H at 1.18–1.26 Å, 3 B at 1.72–1.84 Å
B ×4 at 0.0993 0.4270 0.2559; neighbours 4 H at 1.19–1.41 Å, 2 B at 1.84 Å
H ×4 at 0.4368 0.4344 0.1039; neighbours 1 B at 1.18 Å
H ×4 at 0.6027 0.4295 0.3490; neighbours 2 B at 1.26–1.41 Å
H ×4 at 0.7314 0.2331 0.3714; neighbours 1 B at 1.19 Å
H ×4 at 0.5856 0.3218 0.5265; neighbours 1 B at 1.19 Å
H ×4 at 0.3670 0.2025 0.3624; neighbours 2 B at 1.26–1.41 Å
H ×4 at 0.1948 0.1980 0.1170; neighbours 1 B at 1.18 Å
H ×4 at 0.0614 0.2880 0.2731; neighbours 2 B at 1.26–1.41 Å
H ×4 at 0.9240 0.4606 0.1380; neighbours 1 B at 1.19 Å
H ×4 at 0.1022 0.4571 0.3875; neighbours 1 B at 1.19 Å
H ×4 at 0.2970 0.5149 0.2619; neighbours 2 B at 1.25–1.41 Å
Volume 57.6 Å³ per formula unit, formation energy −0.26 eV per formula unit

---

B2H3
Space group Pbca (No. 61), 160 atoms in the conventional cell
Cell: a = 10.125 Å, b = 13.268 Å, c = 10.131 Å
B ×8 at 0.6514 0.4086 0.5602; neighbours 3 H at 1.18–1.39 Å, 3 B at 1.72–1.78 Å
B ×8 at 0.8142 0.4352 0.5238; neighbours 3 H at 1.18–1.38 Å, 3 B at 1.72–1.78 Å
B ×8 at 0.8520 0.3793 0.3684; neighbours 2 H at 1.18–1.30 Å, 4 B at 1.78–1.82 Å
B ×8 at 0.8249 0.2449 0.3465; neighbours 2 H at 1.18–1.33 Å, 3 B at 1.65–1.82 Å
B ×8 at 0.6701 0.2187 0.3821; neighbours 2 H at 1.18–1.33 Å, 3 B at 1.65–1.82 Å
B ×8 at 0.5863 0.3346 0.4286; neighbours 2 H at 1.18–1.30 Å, 4 B at 1.78–1.82 Å
B ×8 at 0.6959 0.4401 0.4014; neighbours 1 H at 1.18 Å, 5 B at 1.72–1.81 Å
B ×8 at 0.7052 0.3278 0.2998; neighbours 1 H at 1.19 Å, 5 B at 1.70–1.81 Å
H ×8 at 0.7624 0.3791 0.6200; neighbours 2 B at 1.33 Å
H ×8 at 0.7768 0.2049 0.4572; neighbours 2 B at 1.33 Å
H ×8 at 0.8908 0.3538 0.4860; neighbours 2 B at 1.30–1.38 Å
H ×8 at 0.6158 0.3081 0.5482; neighbours 2 B at 1.30–1.39 Å
H ×8 at 0.5868 0.4511 0.6394; neighbours 1 B at 1.18 Å
H ×8 at 0.6096 0.1427 0.3730; neighbours 1 B at 1.18 Å
H ×8 at 0.6220 0.5013 0.0745; neighbours 1 B at 1.18 Å
H ×8 at 0.9383 0.4190 0.3097; neighbours 1 B at 1.18 Å
H ×8 at 0.9103 0.1941 0.3029; neighbours 1 B at 1.18 Å
H ×8 at 0.6762 0.1584 0.6876; neighbours 1 B at 1.19 Å
H ×8 at 0.6627 0.9835 0.8514; neighbours 1 B at 1.18 Å
H ×8 at 0.4704 0.1597 0.9148; neighbours 1 B at 1.18 Å
Volume 42.5 Å³ per formula unit, formation energy −0.11 eV per formula unit

---

B10H13
Space group I4_1cd (No. 110), 368 atoms in the conventional cell
Cell: a = 11.722 Å, c = 22.646 Å
B ×16 at 0.8842 0.2600 0.1749; neighbours 2 H at 1.18–1.31 Å, 4 B at 1.75–1.96 Å
B ×16 at 0.9001 0.3708 0.2279; neighbours 3 H at 1.18–1.34 Å, 3 B at 1.72–1.78 Å
B ×16 at 0.9968 0.3164 0.2812; neighbours 2 H at 1.18–1.31 Å, 4 B at 1.74–1.98 Å
B ×16 at 0.9648 0.1616 0.3122; neighbours 2 H at 1.18–1.32 Å, 4 B at 1.74–1.98 Å
B ×16 at 0.8410 0.0940 0.2841; neighbours 3 H at 1.18–1.34 Å, 3 B at 1.73–1.77 Å
B ×16 at 0.8517 0.1072 0.2063; neighbours 2 H at 1.18–1.32 Å, 4 B at 1.74–1.96 Å
B ×16 at 0.0201 0.2999 0.2038; neighbours 1 H at 1.18 Å, 5 B at 1.72–1.78 Å
B ×16 at 0.0577 0.1908 0.2544; neighbours 1 H at 1.19 Å, 5 B at 1.74–1.78 Å
B ×16 at 0.9709 0.0659 0.2508; neighbours 6 B at 1.69–1.79 Å
B ×16 at 0.9874 0.1555 0.1877; neighbours 1 H at 1.19 Å, 5 B at 1.74–1.78 Å
H ×16 at 0.8116 0.3060 0.2120; neighbours 2 B at 1.31–1.33 Å
H ×16 at 0.8883 0.3436 0.2848; neighbours 2 B at 1.31–1.34 Å
H ×16 at 0.8558 0.1869 0.3173; neighbours 2 B at 1.32–1.34 Å
H ×16 at 0.7784 0.1502 0.2442; neighbours 2 B at 1.32–1.34 Å
H ×16 at 0.8481 0.2820 0.1274; neighbours 1 B at 1.18 Å
H ×16 at 0.8726 0.4668 0.2223; neighbours 1 B at 1.18 Å
H ×16 at 0.0917 0.3484 0.1769; neighbours 1 B at 1.18 Å
H ×16 at 0.0446 0.3803 0.3131; neighbours 1 B at 1.18 Å
H ×16 at 0.9964 0.1415 0.3606; neighbours 1 B at 1.18 Å
H ×16 at 0.7789 0.0327 0.3102; neighbours 1 B at 1.18 Å
H ×16 at 0.7980 0.0455 0.1758; neighbours 1 B at 1.18 Å
H ×16 at 0.3856 0.9736 0.3943; neighbours 1 B at 1.19 Å
H ×16 at 0.8212 0.3444 0.0168; neighbours 1 B at 1.19 Å
Volume 194.5 Å³ per formula unit, formation energy −1.41 eV per formula unit

---

B10H13
Space group Pbca (No. 61), 184 atoms in the conventional cell
Cell: a = 10.405 Å, b = 14.392 Å, c = 10.462 Å
B ×8 at 0.9318 0.1598 0.4923; neighbours 1 H at 1.19 Å, 5 B at 1.75–1.78 Å
B ×8 at 0.7682 0.1879 0.4884; neighbours 2 H at 1.18–1.32 Å, 4 B at 1.75–1.97 Å
B ×8 at 0.6770 0.0840 0.4775; neighbours 3 H at 1.18–1.33 Å, 3 B at 1.72–1.78 Å
B ×8 at 0.9472 0.0381 0.4665; neighbours 6 B at 1.70–1.78 Å
B ×8 at 0.7093 0.4953 0.4440; neighbours 2 H at 1.18–1.32 Å, 4 B at 1.76–1.95 Å
B ×8 at 0.3192 0.4175 0.4385; neighbours 1 H at 1.18 Å, 5 B at 1.72–1.78 Å
B ×8 at 0.4984 0.6187 0.3488; neighbours 1 H at 1.19 Å, 5 B at 1.72–1.78 Å
B ×8 at 0.8894 0.2123 0.3477; neighbours 2 H at 1.18–1.31 Å, 4 B at 1.75–1.97 Å
B ×8 at 0.9110 0.0190 0.3049; neighbours 2 H at 1.18–1.32 Å, 4 B at 1.75–1.95 Å
B ×8 at 0.3934 0.1270 0.2751; neighbours 3 H at 1.18–1.33 Å, 3 B at 1.72–1.78 Å
H ×8 at 0.0709 0.4269 0.4860; neighbours 1 B at 1.18 Å
H ×8 at 0.2238 0.2469 0.4592; neighbours 1 B at 1.18 Å
H ×8 at 0.7379 0.4168 0.4618; neighbours 1 B at 1.18 Å
H ×8 at 0.4950 0.2937 0.4385; neighbours 1 B at 1.19 Å
H ×8 at 0.6793 0.1612 0.4070; neighbours 2 B at 1.32–1.33 Å
H ×8 at 0.6947 0.0298 0.3764; neighbours 2 B at 1.32 Å
H ×8 at 0.4100 0.1409 0.3848; neighbours 1 B at 1.18 Å
H ×8 at 0.3189 0.4300 0.3266; neighbours 1 B at 1.18 Å
H ×8 at 0.1133 0.1278 0.3294; neighbours 1 B at 1.19 Å
H ×8 at 0.9117 0.2908 0.3228; neighbours 1 B at 1.18 Å
H ×8 at 0.8026 0.1858 0.2641; neighbours 2 B at 1.31–1.33 Å
H ×8 at 0.3172 0.0534 0.2653; neighbours 2 B at 1.32 Å
H ×8 at 0.9483 0.9536 0.2474; neighbours 1 B at 1.18 Å
Volume 195.8 Å³ per formula unit, formation energy −1.42 eV per formula unit

---

B5H4
Space group I4_1/acd (No. 142), 288 atoms in the conventional cell, origin choice 2
Cell: a = 10.832 Å, c = 27.761 Å
B ×32 at 0.9382 0.3058 0.3069; neighbours 1 H at 1.19 Å, 5 B at 1.79–1.87 Å
B ×32 at 0.9069 0.1437 0.2882; neighbours 2 H at 1.19–1.36 Å, 4 B at 1.73–1.86 Å
B ×32 at 0.7990 0.2618 0.2768; neighbours 6 B at 1.65–1.84 Å
B ×32 at 0.8097 0.4106 0.2884; neighbours 1 H at 1.18 Å, 3 B at 1.59–1.87 Å
B ×32 at 0.8089 0.1387 0.2390; neighbours 1 H at 1.32 Å, 4 B at 1.59–1.73 Å
H ×32 at 0.9273 0.3189 0.3490; neighbours 1 B at 1.19 Å
H ×32 at 0.8837 0.0581 0.3133; neighbours 1 B at 1.19 Å
H ×32 at 0.0735 0.3936 0.2420; neighbours 2 B at 1.32–1.36 Å
H ×32 at 0.8241 0.4917 0.3162; neighbours 1 B at 1.18 Å
Volume 101.8 Å³ per formula unit, formation energy 2.81 eV per formula unit